# Reactions of solids, 0 K (computed)

2 AgF + BeSe → Ag2Se + BeF2   -111 ± 4 kcal/mol
2 RbF + MgI2 → 2 RbI + MgF2   -74 ± 1.2 kcal/mol
2 LiCl + BaS → Li2S + BaCl2   -4 ± 3 kcal/mol


6 RbI + Ga2S3 = 3 Rb2S + 2 GaI3   917 ± 40 kJ/mol
3 MgO + Sc2Te3 = 3 MgTe + Sc2O3   -43 ± 30 kJ/mol
2 RbBr + BaI2 = 2 RbI + BaBr2   -27 ± 5 kJ/mol
2 Be3N2 + 3 ZrO2 = 6 BeO + Zr3N4   -300 ± 60 kJ/mol
3 Na2S + 2 YF3 = 6 NaF + Y2S3   -50 ± 40 kJ/mol
Ag2O + CaTe = Ag2Te + CaO   -268 ± 14 kJ/mol